Mixtures of solids and their lowest-energy products at 0 K (calculated, from a machine-learned potential)

PtSe2 + BeSe: no products of lower energy found

PbCl2 + HgCl2: no products of lower energy found

3 ReO2 + 4 Dy = 3 Re + 2 Dy2O3
Formation energies (eV): ReO2 −4.627; Dy 0.000; Re 0.000; Dy2O3 −19.395.
ΔE = 3×(0.000) + 2×(−19.395) − 3×(−4.627) − 4×(0.000) ≈ −24.91 ± 0.3 eV

SnSe + Pt = SnPtSe
Formation energies (eV): SnSe −0.99; Pt 0.00; SnPtSe −1.89.
ΔE = 1×(−1.89) − 1×(−0.99) − 1×(0.00) = −0.90 ± 0.12 eV

Re2O7 + Sb2O5: no products of lower energy found

GeI2 + SrI2: no products of lower energy found

EuBr2 + Pr: no products of lower energy found

CO2 + Tl2O3: no products of lower energy found